## Mixtures of solids and their lowest-energy products at 0 K (calculated)

RuS2 + MgS: no products of lower energy found

2 PuS2 + Pt = PtS + Pu2S3
Formation energies (kcal/mol): PuS2 -125; Pt 0; PtS -19; Pu2S3 -251.
ΔE = 1×(-19) + 1×(-251) − 2×(-125) − 1×(0) = -20 ± 14 kcal/mol

SnI4 + 2 Hg = Hg2I2 + SnI2
Formation energies (kcal/mol): SnI4 -49; Hg 0; Hg2I2 -27; SnI2 -36.
ΔE = 1×(-27) + 1×(-36) − 1×(-49) − 2×(0) = -14 ± 3 kcal/mol

La2O3 + Pu: no products of lower energy found

Re2O7 + 3 Sm2O3 = 2 Sm3ReO8
Formation energies (kcal/mol): Re2O7 -307.6; Sm2O3 -434.5; Sm3ReO8 -847.2.
ΔE = 2×(-847.2) − 1×(-307.6) − 3×(-434.5) ≈ -83 ± 9 kcal/mol

8 EuBr3 + 6 Zr = 8 EuBr2 + 5 ZrBr + ZrBr3
Formation energies (kcal/mol): EuBr3 -175.4; Zr 0.0; EuBr2 -167.2; ZrBr -53.9; ZrBr3 -144.4.
ΔE = 8×(-167.2) + 5×(-53.9) + 1×(-144.4) − 8×(-175.4) − 6×(0.0) ≈ -348 ± 17 kcal/mol

PbF2 + Bi: no products of lower energy found

PrI3 + Cd: no products of lower energy found

NiBr2 + Pb = Ni + PbBr2
Formation energies (kcal/mol): NiBr2 -49; Pb 0; Ni 0; PbBr2 -63.
ΔE = 1×(0) + 1×(-63) − 1×(-49) − 1×(0) = -14 ± 1.8 kcal/mol

2 RuF4 + TlF = 2 RuF3 + TlF3
Formation energies (kcal/mol): RuF4 -189.8; TlF -77.9; RuF3 -152.1; TlF3 -175.5.
ΔE = 2×(-152.1) + 1×(-175.5) − 2×(-189.8) − 1×(-77.9) ≈ -22 ± 2 kcal/mol